# Relaxed crystal structures (computed, ±0.07 eV/atom)

### TbNiBi
Space group F-43m (No. 216), 12 atoms in the conventional cell
Cell: a = 6.409 Å
Tb ×4; neighbours 4 Ni at 2.78 Å, 6 Bi at 3.20 Å, 12 Tb at 4.53 Å
Ni ×4; neighbours 4 Bi at 2.78 Å, 4 Tb at 2.78 Å
Bi ×4; neighbours 4 Ni at 2.78 Å, 6 Tb at 3.20 Å
Volume 65.8 Å³ per formula unit, formation energy -0.801 eV/atom
Same arrangement of atoms: DyNiBi, URhSb, HoPtSb, ZrIrAs

---

### Tb4Ni3Bi8
Space group P-4m2 (No. 115), 15 atoms in the conventional cell
Cell: a = 4.456 Å, c = 18.563 Å
Tb ×2; neighbours 4 Ni at 3.09 Å, 9 Bi at 3.24–3.54 Å, 4 Tb at 4.46 Å
Tb ×2; neighbours 2 Ni at 3.05 Å, 9 Bi at 3.25–3.38 Å, 4 Tb at 4.46 Å
Ni ×1; neighbours 4 Bi at 2.63 Å, 4 Tb at 3.09 Å
Ni ×1; neighbours 4 Bi at 2.58 Å, 4 Tb at 3.05 Å
Ni ×1; neighbours 4 Bi at 2.63 Å, 4 Tb at 3.09 Å
Bi ×2; neighbours 2 Ni at 2.58 Å, 5 Tb at 3.25–3.38 Å
Bi ×2; neighbours 4 Ni at 2.63 Å, 5 Tb at 3.24–3.54 Å
Bi ×2; neighbours 4 Bi at 3.15 Å, 4 Tb at 3.37 Å
Bi ×2; neighbours 4 Bi at 3.15 Å, 4 Tb at 3.36–3.38 Å
Volume 368.7 Å³ per formula unit, formation energy -0.642 eV/atom

---

### Ti4NiBi2
Space group I4/mcm (No. 140), 28 atoms in the conventional cell
Cell: a = 10.526 Å, c = 4.801 Å
Ti ×16; neighbours 2 Ni at 2.57 Å, 4 Bi at 2.89–3.00 Å, 7 Ti at 2.96–3.24 Å
Ni ×4; neighbours 2 Ni at 2.40 Å, 8 Ti at 2.57 Å
Bi ×8; neighbours 8 Ti at 2.89–3.00 Å
Volume 133.0 Å³ per formula unit, formation energy -0.329 eV/atom
Same arrangement of atoms: Ti4CoBi2, V4SiSb2, Ti4FeBi2, Ti4MnBi2

---

### TmNiBi
Space group F-43m (No. 216), 12 atoms in the conventional cell
Cell: a = 6.348 Å
Tm ×4; neighbours 4 Ni at 2.75 Å, 6 Bi at 3.17 Å, 12 Tm at 4.49 Å
Ni ×4; neighbours 4 Bi at 2.75 Å, 4 Tm at 2.75 Å
Bi ×4; neighbours 4 Ni at 2.75 Å, 6 Tm at 3.17 Å
Volume 63.9 Å³ per formula unit, formation energy -0.774 eV/atom
Same arrangement of atoms: LiNdSn, GdAuPb, ZrCrFe, ZrNiSn

---

### Tm5Ni2Bi
Space group I4/mcm (No. 140), 32 atoms in the conventional cell
Cell: a = 7.574 Å, c = 13.113 Å
Tm ×4; neighbours 4 Ni at 2.96 Å, 2 Bi at 3.28 Å, 8 Tm at 3.36 Å
Tm ×16; neighbours 3 Ni at 2.82–2.87 Å, 2 Bi at 3.24 Å, 11 Tm at 3.33–4.05 Å
Ni ×8; neighbours 8 Tm at 2.82–2.96 Å, 1 Ni at 2.86 Å
Bi ×4; neighbours 10 Tm at 3.24–3.28 Å
Volume 188.0 Å³ per formula unit, formation energy -0.528 eV/atom
Same arrangement of atoms: Er5Ni2Sb, Er5Ni2In, Dy5Pd2Bi, Y5Ni2Bi

---

### YNiBi
Space group F-43m (No. 216), 12 atoms in the conventional cell
Cell: a = 6.399 Å
Y ×4; neighbours 4 Ni at 2.77 Å, 6 Bi at 3.20 Å, 12 Y at 4.52 Å
Ni ×4; neighbours 4 Bi at 2.77 Å, 4 Y at 2.77 Å
Bi ×4; neighbours 4 Ni at 2.77 Å, 6 Y at 3.20 Å
Volume 65.5 Å³ per formula unit, formation energy -0.802 eV/atom
Same arrangement of atoms: ThPtSn, ZrPdSi, ErAuSn, UPtSn

---

### Zr6NiBi2
Space group P-62m (No. 189), 9 atoms in the conventional cell
Cell: a = 7.813 Å, c = 3.683 Å
Zr ×3; neighbours 2 Ni at 2.62 Å, 2 Bi at 3.04 Å, 10 Zr at 3.23–3.68 Å
Zr ×3; neighbours 4 Bi at 3.02 Å, 1 Ni at 3.10 Å, 12 Zr at 3.27–4.15 Å
Ni ×1; neighbours 9 Zr at 2.62–3.10 Å
Bi ×2; neighbours 9 Zr at 3.02–3.04 Å, 2 Bi at 3.68 Å
Volume 194.7 Å³ per formula unit, formation energy -0.481 eV/atom
Same arrangement of atoms: Zr6FeBi2

---

### NpBi
Space group Fm-3m (No. 225), 8 atoms in the conventional cell
Cell: a = 6.367 Å
Np ×4; neighbours 6 Bi at 3.18 Å, 12 Np at 4.50 Å
Bi ×4; neighbours 6 Np at 3.18 Å
Volume 64.5 Å³ per formula unit, formation energy -0.539 eV/atom
Same arrangement of atoms: YAs, ZrP, ErSb, VC

* * *

# Relaxed crystal structure (±0.7 kcal/mol per atom)

### Bi4O7
Space group P-1 (No. 2), 22 atoms in the conventional cell
Cell: a = 6.707 Å, b = 6.965 Å, c = 7.765 Å, α = 72.53 °, β = 88.75 °, γ = 76.53 °
Bi ×1; neighbours 6 O at 2.09 Å
Bi ×2; neighbours 7 O at 2.18–2.75 Å
Bi ×1; neighbours 6 O at 2.04–2.12 Å
Bi ×2; neighbours 5 O at 2.13–2.71 Å
Bi ×2; neighbours 6 O at 2.15–2.71 Å
O ×2; neighbours 4 Bi at 2.16–2.67 Å
O ×2; neighbours 3 Bi at 2.04–2.75 Å
O ×2; neighbours 3 Bi at 2.09–2.53 Å
O ×2; neighbours 4 Bi at 2.15–2.71 Å
O ×2; neighbours 3 Bi at 2.10–2.71 Å
O ×2; neighbours 3 Bi at 2.09–2.69 Å
O ×2; neighbours 4 Bi at 2.10–2.73 Å
Volume 168.0 Å³ per formula unit, formation energy -280 kcal/mol